## Relaxed crystal structures (computed, from a machine-learned potential, ±0.05 eV/atom)

### LuPtSb
Space group F-43m (No. 216), 12 atoms in the conventional cell
Cell: a = 6.438 Å
Lu ×4 at 0.0000 0.0000 0.0000; neighbours 4 Pt at 2.79 Å, 6 Sb at 3.22 Å, 12 Lu at 4.55 Å
Sb ×4 at 0.0000 0.5000 0.0000; neighbours 4 Pt at 2.79 Å, 6 Lu at 3.22 Å
Pt ×4 at 0.7500 0.7500 0.7500; neighbours 4 Sb at 2.79 Å, 4 Lu at 2.79 Å
Volume 66.7 Å³ per formula unit, formation energy -1.275 eV/atom
Same arrangement of atoms: TmAuSn, HoPtBi, HoAuPb, YCdB

---

### LuPt2Si2
Space group I4/mmm (No. 139), 10 atoms in the conventional cell
Cell: a = 4.103 Å, c = 10.079 Å
Lu ×2 at 0.5000 0.5000 0.5000; neighbours 10 Pt at 3.19–3.72 Å, 8 Si at 3.25 Å, 4 Lu at 4.10 Å
Si ×4 at 0.0000 0.5000 0.7500; neighbours 4 Pt at 2.38 Å, 4 Lu at 3.25 Å
Pt ×4 at 0.0000 0.0000 0.6305; neighbours 4 Si at 2.38 Å, 1 Pt at 2.63 Å, 5 Lu at 3.19–3.72 Å
Volume 84.8 Å³ per formula unit, formation energy -0.892 eV/atom
Same arrangement of atoms: CeIr2Si2